# Crystal structures (computed, ±0.05 eV per atom)

### YCr5Fe7
Space group Imm2 (No. 44), 26 atoms in the conventional cell
Cell: a = 4.750 Å, b = 8.367 Å, c = 8.383 Å
Y ×2; neighbours 14 Fe at 2.98–3.21 Å, 6 Cr at 3.05–3.12 Å, 2 Y at 4.75 Å
Cr ×4; neighbours 6 Cr at 2.22–2.86 Å, 7 Fe at 2.57–2.66 Å, 1 Y at 3.08 Å
Cr ×2; neighbours 5 Cr at 2.21–2.83 Å, 8 Fe at 2.56–2.68 Å, 1 Y at 3.05 Å
Cr ×2; neighbours 7 Cr at 2.21–2.86 Å, 6 Fe at 2.56–2.58 Å, 1 Y at 3.12 Å
Cr ×2; neighbours 6 Fe at 2.40–2.65 Å, 4 Cr at 2.60–2.66 Å, 2 Y at 3.05 Å
Fe ×8; neighbours 5 Fe at 2.36–2.43 Å, 5 Cr at 2.40–2.62 Å, 2 Y at 3.17–3.21 Å
Fe ×2; neighbours 6 Fe at 2.43–2.63 Å, 4 Cr at 2.57–2.68 Å, 2 Y at 2.98 Å
Fe ×4; neighbours 5 Fe at 2.41–2.63 Å, 5 Cr at 2.56–2.66 Å, 2 Y at 3.03 Å
Volume 166.6 Å³ per formula unit, formation energy 1.04 eV per formula unit

### YCr2Fe10
Space group Immm (No. 71), 26 atoms in the conventional cell
Cell: a = 4.712 Å, b = 8.390 Å, c = 8.446 Å
Y ×2; neighbours 18 Fe at 3.00–3.20 Å, 2 Cr at 3.11 Å, 2 Y at 4.71 Å
Cr ×4; neighbours 1 Cr at 2.22 Å, 12 Fe at 2.59–2.86 Å, 1 Y at 3.11 Å
Fe ×8; neighbours 8 Fe at 2.36–2.58 Å, 2 Cr at 2.61 Å, 2 Y at 3.20 Å
Fe ×4; neighbours 8 Fe at 2.43–2.68 Å, 2 Cr at 2.59 Å, 2 Y at 3.00 Å
Fe ×4; neighbours 8 Fe at 2.41–2.68 Å, 2 Cr at 2.63 Å, 2 Y at 3.05 Å
Fe ×4; neighbours 9 Fe at 2.38–2.62 Å, 4 Cr at 2.86 Å, 1 Y at 3.00 Å
Volume 167.0 Å³ per formula unit, formation energy 0.68 eV per formula unit